# T2IrZn (Fm-3m), T = Pm, Eu, Tb, Dy, Er, Tm, Yb and Lu (computed, ±1.2 kcal/mol per atom)

| compound | a (Å) | volume per formula unit (Å³) | shortest distance from T (Å) | formation energy (kcal/mol) |
| --- | --- | --- | --- | --- |
| Pm2IrZn | 7.052 | 87.7 | 3.05 | -48 |
| Eu2IrZn | 7.167 | 92.0 | 3.10 | -15 |
| Tb2IrZn | 6.938 | 83.5 | 3.00 | -53 |
| Dy2IrZn | 6.899 | 82.1 | 2.99 | -56 |
| Er2IrZn | 6.842 | 80.1 | 2.96 | -60 |
| Tm2IrZn | 6.814 | 79.1 | 2.95 | -60 |
| Yb2IrZn | 6.820 | 79.3 | 2.95 | -33 |
| Lu2IrZn | 6.768 | 77.5 | 2.93 | -61 |